Crystal structure (calculated, from a machine-learned potential, ±1.2 kcal/mol per atom)

### NaCd3
Space group Fm-3m (No. 225), 16 atoms in the conventional cell
Cell: a = 7.013 Å
Na ×4; neighbours 14 Cd at 3.04–3.51 Å
Cd ×8; neighbours 10 Cd at 3.04–3.51 Å, 4 Na at 3.04 Å
Cd ×4; neighbours 8 Cd at 3.04 Å, 6 Na at 3.51 Å
Volume 86.2 Å³ per formula unit, formation energy -4 kcal/mol

* * *

NaCd3
Space group P6_3/mmc (No. 194), 8 atoms in the conventional cell
Cell: a = 6.357 Å, c = 5.004 Å
Na ×2 at 0.3333 0.6667 0.7500; neighbours 12 Cd at 3.12–3.18 Å
Cd ×6 at 0.1646 0.3292 0.2500; neighbours 8 Cd at 3.09–3.22 Å, 4 Na at 3.12–3.18 Å
Volume 87.5 Å³ per formula unit, formation energy -4 kcal/mol